Crystal structures (computed, ±0.7 kcal/mol per atom)

MgSm4Mn2Ti2O12
Space group P1 (No. 1), 21 atoms in the conventional cell
Cell: a = 5.858 Å, b = 5.946 Å, c = 7.776 Å, α = 87.34 °, β = 84.01 °, γ = 88.32 °
Sm ×1 at 0.9075 0.9037 0.6643; neighbours 6 O at 2.22–2.52 Å
Sm ×1 at 0.4816 0.4376 0.7541; neighbours 7 O at 2.23–3.16 Å
Sm ×1 at 0.0386 0.0820 0.2309; neighbours 8 O at 2.27–3.22 Å
Sm ×1 at 0.4829 0.5588 0.2440; neighbours 7 O at 2.27–3.27 Å
Mg ×1 at 0.2786 0.9307 0.8623; neighbours 5 O at 1.91–2.17 Å
Ti ×1 at 0.4658 0.0130 0.4875; neighbours 6 O at 1.97–2.36 Å
Ti ×1 at 0.0206 0.5188 0.9935; neighbours 6 O at 2.00–2.24 Å
Mn ×1 at 0.9410 0.4583 0.4885; neighbours 5 O at 2.04–2.45 Å
Mn ×1 at 0.6306 0.0331 0.0293; neighbours 4 O at 2.00–2.11 Å
O ×1 at 0.8643 0.5327 0.7441; neighbours 1 Mn at 2.06 Å, 1 Ti at 2.23 Å, 2 Sm at 2.28–2.32 Å
O ×1 at 0.5737 0.0572 0.7681; neighbours 1 Mg at 1.96 Å, 1 Mn at 2.09 Å, 2 Sm at 2.22–2.31 Å, 1 Ti at 2.36 Å
O ×1 at 0.1090 0.4695 0.2453; neighbours 1 Mn at 2.04 Å, 1 Ti at 2.08 Å, 2 Sm at 2.27–2.36 Å
O ×1 at 0.4060 0.9533 0.2427; neighbours 1 Ti at 2.02 Å, 1 Mn at 2.05 Å, 2 Sm at 2.27–2.38 Å
O ×1 at 0.7743 0.8286 0.4142; neighbours 1 Ti at 2.13 Å, 3 Sm at 2.24–2.84 Å, 1 Mn at 2.45 Å
O ×1 at 0.7460 0.3322 0.0840; neighbours 1 Mn at 2.00 Å, 1 Ti at 2.03 Å, 3 Sm at 2.32–3.16 Å
O ×1 at 0.1353 0.1602 0.5151; neighbours 1 Mn at 2.09 Å, 1 Ti at 2.10 Å, 2 Sm at 2.25–2.41 Å
O ×1 at 0.3752 0.6571 0.9752; neighbours 1 Mg at 1.91 Å, 2 Sm at 2.23–2.29 Å, 1 Ti at 2.24 Å
O ×1 at 0.2036 0.2339 0.9497; neighbours 1 Mg at 1.98 Å, 1 Ti at 2.00 Å, 2 Sm at 2.42–2.44 Å
O ×1 at 0.3075 0.7622 0.6194; neighbours 1 Ti at 1.97 Å, 1 Mg at 2.17 Å, 3 Sm at 2.41–3.27 Å
O ×1 at 0.9427 0.8490 0.9840; neighbours 1 Ti at 2.00 Å, 1 Mn at 2.11 Å, 1 Mg at 2.15 Å, 2 Sm at 2.52–2.54 Å
O ×1 at 0.6152 0.3114 0.4623; neighbours 1 Ti at 1.99 Å, 1 Mn at 2.15 Å, 3 Sm at 2.37–3.22 Å
Volume 269.0 Å³ per formula unit, formation energy -1471 kcal/mol

MgSm4Mn2Ti2O12
Space group P1 (No. 1), 21 atoms in the conventional cell
Cell: a = 5.422 Å, b = 5.947 Å, c = 8.167 Å, α = 90.65 °, β = 90.70 °, γ = 91.65 °
Sm ×1 at 0.9600 0.9274 0.2859; neighbours 8 O at 2.29–3.22 Å
Sm ×1 at 0.5364 0.4044 0.2886; neighbours 8 O at 2.28–3.28 Å
Sm ×1 at 0.0638 0.0728 0.7410; neighbours 8 O at 2.28–3.21 Å
Sm ×1 at 0.4737 0.6019 0.7344; neighbours 8 O at 2.31–3.26 Å
Mg ×1 at 0.4111 0.8182 0.1044; neighbours 4 O at 1.91–2.02 Å
Ti ×1 at 0.5089 0.0031 0.5104; neighbours 6 O at 2.00–2.14 Å
Ti ×1 at 0.0068 0.5063 0.0105; neighbours 6 O at 1.99–2.14 Å, 1 Mn at 2.86 Å
Mn ×1 at 0.9955 0.5008 0.5272; neighbours 5 O at 2.12–2.31 Å
Mn ×1 at 0.6161 0.1928 0.9206; neighbours 4 O at 1.96–2.14 Å, 1 Ti at 2.86 Å
O ×1 at 0.1912 0.5971 0.2240; neighbours 1 Mg at 2.02 Å, 1 Ti at 2.06 Å, 2 Sm at 2.28–2.41 Å
O ×1 at 0.3827 0.0407 0.2767; neighbours 1 Mg at 1.93 Å, 1 Ti at 2.04 Å, 3 Sm at 2.30–3.22 Å
O ×1 at 0.8398 0.4243 0.7833; neighbours 1 Ti at 2.10 Å, 2 Mn at 2.14–2.31 Å, 2 Sm at 2.31–2.47 Å
O ×1 at 0.6401 0.9630 0.7425; neighbours 1 Mn at 1.99 Å, 1 Ti at 2.04 Å, 3 Sm at 2.31–3.21 Å
O ×1 at 0.2017 0.8132 0.5582; neighbours 1 Ti at 2.03 Å, 1 Mn at 2.15 Å, 3 Sm at 2.28–2.67 Å
O ×1 at 0.2897 0.3324 0.9229; neighbours 1 Mn at 1.98 Å, 1 Ti at 2.01 Å, 3 Sm at 2.43–3.28 Å
O ×1 at 0.8131 0.1901 0.4648; neighbours 1 Ti at 2.00 Å, 1 Mn at 2.12 Å, 3 Sm at 2.29–2.73 Å
O ×1 at 0.7239 0.6774 0.0960; neighbours 1 Mg at 1.91 Å, 1 Ti at 1.99 Å, 3 Sm at 2.46–3.26 Å
O ×1 at 0.8341 0.2182 0.1139; neighbours 1 Mn at 1.96 Å, 1 Ti at 2.12 Å, 2 Sm at 2.35–2.45 Å
O ×1 at 0.6927 0.6987 0.4586; neighbours 1 Mn at 2.12 Å, 1 Ti at 2.13 Å, 3 Sm at 2.35–2.62 Å
O ×1 at 0.1974 0.7945 0.9147; neighbours 1 Mg at 1.92 Å, 1 Ti at 2.14 Å, 2 Sm at 2.32–2.42 Å
O ×1 at 0.3213 0.3061 0.5629; neighbours 1 Ti at 2.14 Å, 1 Mn at 2.16 Å, 3 Sm at 2.36–2.60 Å
Volume 263.2 Å³ per formula unit, formation energy -1510 kcal/mol

MgMn3SnO8
Space group C2/m (No. 12), 26 atoms in the conventional cell
Cell: a = 10.423 Å, b = 5.862 Å, c = 6.287 Å, β = 125.90 °
Mg ×2 at 0.5000 0.5000 0.0000; neighbours 6 O at 2.09–2.11 Å
Mn ×2 at 0.0000 0.5000 0.5000; neighbours 6 O at 2.16–2.24 Å
Mn ×4 at 0.2500 0.7500 0.0000; neighbours 6 O at 1.91–1.93 Å
Sn ×2 at 0.5000 0.0000 0.0000; neighbours 6 O at 2.03–2.09 Å
O ×4 at 0.7479 0.5000 0.1960; neighbours 3 Mn at 1.92–2.16 Å, 1 Mg at 2.11 Å
O ×8 at 0.4758 0.7565 0.2042; neighbours 2 Mn at 1.91–2.24 Å, 1 Sn at 2.03 Å, 1 Mg at 2.09 Å
O ×4 at 0.2544 0.0000 0.8038; neighbours 2 Mn at 1.93 Å, 1 Sn at 2.09 Å
Volume 155.6 Å³ per formula unit, formation energy -608 kcal/mol

Mg6MnSnO8
Space group Pmm2 (No. 25), 16 atoms in the conventional cell
Cell: a = 4.188 Å, b = 8.350 Å, c = 4.921 Å
Mg ×1 at 0.5000 0.5000 0.9758; neighbours 5 O at 2.07–2.12 Å
Mg ×1 at 0.0000 0.5000 0.4686; neighbours 5 O at 1.98–2.13 Å
Mg ×2 at 0.5000 0.2612 0.4762; neighbours 5 O at 2.02–2.21 Å
Mg ×2 at 0.0000 0.2533 0.9669; neighbours 5 O at 2.05–2.16 Å
Mn ×1 at 0.5000 0.0000 0.9871; neighbours 5 O at 2.14–2.16 Å
Sn ×1 at 0.0000 0.0000 0.4602; neighbours 6 O at 2.05–2.87 Å
O ×2 at 0.5000 0.2563 0.0519; neighbours 4 Mg at 2.07–2.14 Å, 1 Mn at 2.16 Å
O ×2 at 0.0000 0.2679 0.5501; neighbours 4 Mg at 1.98–2.13 Å, 1 Sn at 2.28 Å
O ×1 at 0.5000 0.0000 0.5519; neighbours 1 Mn at 2.14 Å, 2 Sn at 2.14 Å, 2 Mg at 2.21 Å
O ×1 at 0.5000 0.5000 0.5444; neighbours 5 Mg at 2.02–2.13 Å
O ×1 at 0.0000 0.0000 0.8775; neighbours 2 Sn at 2.05–2.87 Å, 2 Mg at 2.16 Å, 2 Mn at 2.16 Å
O ×1 at 0.0000 0.5000 0.0442; neighbours 5 Mg at 2.09–2.12 Å
Volume 172.1 Å³ per formula unit, formation energy -946 kcal/mol

Sr4MgMn4O10
Space group P1 (No. 1), 19 atoms in the conventional cell
Cell: a = 5.674 Å, b = 5.841 Å, c = 8.715 Å, α = 71.46 °, β = 71.88 °, γ = 84.03 °
Sr ×1 at 0.6053 0.1551 0.7943; neighbours 8 O at 2.39–3.11 Å
Sr ×1 at 0.4157 0.8981 0.2256; neighbours 9 O at 2.47–3.37 Å
Sr ×1 at 0.9924 0.5489 0.8149; neighbours 7 O at 2.41–2.67 Å
Sr ×1 at 0.8643 0.4066 0.2387; neighbours 9 O at 2.55–3.31 Å
Mg ×1 at 0.4141 0.8232 0.6707; neighbours 4 O at 1.90–2.02 Å
Mn ×1 at 0.0023 0.0027 0.9970; neighbours 6 O at 1.90–2.50 Å
Mn ×1 at 0.4474 0.4965 0.0316; neighbours 5 O at 1.92–2.05 Å
Mn ×1 at 0.2524 0.2309 0.5076; neighbours 4 O at 1.91–2.18 Å
Mn ×1 at 0.8772 0.8288 0.4685; neighbours 4 O at 1.98–2.12 Å
O ×1 at 0.7174 0.2339 0.0364; neighbours 2 Mn at 2.01–2.05 Å, 4 Sr at 2.45–2.65 Å
O ×1 at 0.6863 0.7246 0.0075; neighbours 2 Mn at 1.92–2.50 Å, 4 Sr at 2.41–2.70 Å
O ×1 at 0.2376 0.2650 0.0224; neighbours 2 Mn at 1.93–2.24 Å, 4 Sr at 2.58–2.67 Å
O ×1 at 0.2577 0.7702 0.9219; neighbours 2 Mn at 1.98 Å, 1 Mg at 2.02 Å, 4 Sr at 2.62–3.35 Å
O ×1 at 0.0780 0.1645 0.7557; neighbours 2 Mn at 1.94–2.01 Å, 3 Sr at 2.43–3.11 Å
O ×1 at 0.9113 0.8392 0.2329; neighbours 2 Mn at 1.90–1.98 Å, 4 Sr at 2.55–3.31 Å
O ×1 at 0.6670 0.5819 0.6712; neighbours 1 Mg at 1.90 Å, 1 Mn at 2.01 Å, 2 Sr at 2.39–2.49 Å
O ×1 at 0.3009 0.4467 0.2834; neighbours 2 Mn at 1.91–2.03 Å, 4 Sr at 2.63–3.37 Å
O ×1 at 0.6207 0.1065 0.5184; neighbours 1 Mg at 1.98 Å, 2 Mn at 2.12–2.16 Å, 2 Sr at 2.48–2.57 Å
O ×1 at 0.1906 0.8578 0.5298; neighbours 1 Mg at 1.98 Å, 2 Mn at 2.05–2.18 Å, 2 Sr at 2.51–2.55 Å
Volume 260.2 Å³ per formula unit, formation energy -1097 kcal/mol

Sr8MgMn6O20
Space group P1 (No. 1), 35 atoms in the conventional cell
Cell: a = 5.525 Å, b = 6.447 Å, c = 14.292 Å, α = 84.05 °, β = 84.96 °, γ = 65.70 °
Sr ×1 at 0.8000 0.4776 0.9202; neighbours 9 O at 2.39–3.37 Å
Sr ×1 at 0.2579 0.4834 0.1225; neighbours 10 O at 2.39–2.94 Å
Sr ×1 at 0.2119 0.5560 0.6716; neighbours 8 O at 2.33–3.22 Å
Sr ×1 at 0.7370 0.4650 0.3312; neighbours 8 O at 2.41–2.92 Å
Sr ×1 at 0.0117 0.8779 0.3642; neighbours 9 O at 2.40–3.29 Å
Sr ×1 at 0.7913 0.2321 0.5657; neighbours 8 O at 2.38–3.12 Å
Sr ×1 at 0.5231 0.0707 0.8841; neighbours 9 O at 2.37–2.93 Å
Sr ×1 at 0.5343 0.9100 0.1283; neighbours 9 O at 2.33–2.96 Å
Mg ×1 at 0.0666 0.1166 0.7359; neighbours 5 O at 1.96–2.21 Å
Mn ×1 at 0.3604 0.1954 0.3334; neighbours 6 O at 1.82–2.07 Å, 1 Mn at 2.58 Å
Mn ×1 at 0.6266 0.8025 0.6617; neighbours 6 O at 1.88–2.00 Å, 1 Mn at 2.57 Å
Mn ×1 at 0.1798 0.7479 0.8664; neighbours 5 O at 1.82–2.13 Å, 1 Mn at 2.53 Å
Mn ×1 at 0.8829 0.2075 0.1528; neighbours 6 O at 1.82–2.24 Å, 1 Mn at 2.53 Å
Mn ×1 at 0.4663 0.9799 0.4969; neighbours 6 O at 1.86–2.03 Å, 2 Mn at 2.57 Å
Mn ×1 at 0.0276 0.9859 0.0072; neighbours 6 O at 1.85–1.95 Å, 2 Mn at 2.53 Å
O ×1 at 0.6411 0.1508 0.2453; neighbours 2 Mn at 1.85–1.91 Å, 4 Sr at 2.65–2.88 Å
O ×1 at 0.8409 0.9265 0.7208; neighbours 1 Mn at 1.96 Å, 1 Mg at 2.11 Å, 3 Sr at 2.54–2.79 Å
O ×1 at 0.3951 0.8224 0.7685; neighbours 2 Mn at 1.88–1.91 Å, 1 Mg at 2.06 Å, 3 Sr at 2.73–3.23 Å
O ×1 at 0.1640 0.1361 0.2507; neighbours 2 Mn at 1.84–2.06 Å, 4 Sr at 2.54–2.93 Å
O ×1 at 0.8142 0.8365 0.5462; neighbours 2 Mn at 1.91 Å, 3 Sr at 2.54–2.84 Å
O ×1 at 0.5692 0.2106 0.4334; neighbours 2 Mn at 1.92–1.95 Å, 3 Sr at 2.39–2.69 Å
O ×1 at 0.6692 0.1958 0.0286; neighbours 2 Mn at 1.90–2.24 Å, 4 Sr at 2.53–2.63 Å
O ×1 at 0.9257 0.7619 0.9676; neighbours 2 Mn at 1.90 Å, 4 Sr at 2.39–2.96 Å
O ×1 at 0.1274 0.1660 0.4419; neighbours 2 Mn at 1.94–1.97 Å, 3 Sr at 2.38–2.72 Å
O ×1 at 0.4319 0.7343 0.5691; neighbours 2 Mn at 1.87–1.96 Å, 2 Sr at 2.33–3.03 Å
O ×1 at 0.3827 0.7778 0.9811; neighbours 2 Mn at 1.90–2.13 Å, 4 Sr at 2.48–2.86 Å
O ×1 at 0.1292 0.2111 0.0423; neighbours 2 Mn at 1.88–2.00 Å, 4 Sr at 2.55–2.93 Å
O ×1 at 0.2005 0.5024 0.3083; neighbours 1 Mn at 1.82 Å, 4 Sr at 2.40–2.92 Å
O ×1 at 0.8240 0.4663 0.6922; neighbours 1 Mn at 2.00 Å, 1 Mg at 2.15 Å, 4 Sr at 2.43–3.26 Å
O ×1 at 0.0104 0.0882 0.8734; neighbours 2 Mn at 1.95–2.01 Å, 1 Mg at 1.96 Å, 3 Sr at 2.43–2.80 Å
O ×1 at 0.0340 0.8862 0.1331; neighbours 2 Mn at 1.85–1.93 Å, 4 Sr at 2.39–3.29 Å
O ×1 at 0.5432 0.8546 0.3809; neighbours 2 Mn at 1.86–2.07 Å, 3 Sr at 2.45–2.91 Å
O ×1 at 0.2548 0.4575 0.8394; neighbours 1 Mn at 1.82 Å, 4 Sr at 2.37–3.37 Å
O ×1 at 0.7347 0.5155 0.1616; neighbours 1 Mn at 1.82 Å, 4 Sr at 2.33–2.83 Å
O ×1 at 0.3663 0.1170 0.6234; neighbours 2 Mn at 2.00–2.03 Å, 1 Mg at 2.21 Å, 3 Sr at 2.74–3.12 Å
Volume 460.8 Å³ per formula unit, formation energy -2075 kcal/mol